# Lowest-energy products of mixtures of solids, 0 K (calculated, from a machine-learned potential)

GeO2 + Pr2O3: no products of lower energy found
CdO + RuO2: no products of lower energy found
3 OsO2 + 4 La = 3 Os + 2 La2O3   -28.28 ± 0.3 eV
3 SnI4 + 4 Nd = 3 Sn + 4 NdI3   -18.26 ± 0.4 eV
LaN + Zn3N2: no products of lower energy found
IrS2 + H2S: no products of lower energy found
Cs2S + 3 ZnS = Cs2Zn3S4   -1.08 ± 0.2 eV
2 Zn3N2 + 3 Hf = 6 Zn + Hf3N4   -11.87 ± 1.1 eV
DyF3 + Ru: no products of lower energy found
Pm2S3 + Ir: no products of lower energy found

* * *

2 SbI3 + 3 Ba → 2 Sb + 3 BaI2   -1578 ± 20 kJ/mol
AsI3 + Ac → As + AcI3   -569 ± 10 kJ/mol
BeSe + HgSe: no products of lower energy found
CeBr3 + Fe: no products of lower energy found

* * *

DyBr3 + NiBr2: no products of lower energy found
TmI3 + ZrI4: no products of lower energy found
HoI3 + CoI2: no products of lower energy found

* * *

MnF4 + Cr -> CrF2 + MnF2   -5.56 ± 0.12 eV
LaBr3 + AuBr3: no products of lower energy found
ReS2 + PbS: no products of lower energy found